# Relaxed crystal structures (computed, machine-learned potential, ±0.05 eV/atom)

ErGa
Space group Cmcm (No. 63), 8 atoms in the conventional cell
Cell: a = 4.232 Å, b = 10.692 Å, c = 4.031 Å
Er ×4 at 0.5000 0.1399 0.2500; neighbours 7 Ga at 3.00–3.14 Å, 10 Er at 3.61–4.23 Å
Ga ×4 at 0.5000 0.4233 0.2500; neighbours 2 Ga at 2.60 Å, 7 Er at 3.00–3.14 Å
Volume 45.6 Å³ per formula unit, formation energy -0.729 eV/atom

---

Er3Ga5
Space group Pnma (No. 62), 32 atoms in the conventional cell
Cell: a = 11.269 Å, b = 9.547 Å, c = 5.987 Å
Er ×4 at 0.5725 0.2500 0.3490; neighbours 9 Ga at 2.80–3.23 Å, 8 Er at 3.67–4.16 Å
Er ×8 at 0.8525 0.0091 0.3888; neighbours 10 Ga at 2.92–3.28 Å, 8 Er at 3.59–4.60 Å
Ga ×8 at 0.5910 0.5519 0.3737; neighbours 4 Ga at 2.64–2.86 Å, 6 Er at 2.89–3.18 Å
Ga ×4 at 0.7521 0.2500 0.6717; neighbours 5 Ga at 2.65–3.03 Å, 5 Er at 2.80–3.07 Å
Ga ×4 at 0.5053 0.2500 0.8737; neighbours 4 Ga at 2.64–3.03 Å, 6 Er at 2.94–3.23 Å
Ga ×4 at 0.7997 0.2500 0.1045; neighbours 3 Ga at 2.65 Å, 6 Er at 2.92–3.28 Å
Volume 161.0 Å³ per formula unit, formation energy -0.741 eV/atom

---

Er3Mn3Ga2Ge
Space group P-6 (No. 174), 9 atoms in the conventional cell
Cell: a = 6.992 Å, c = 4.172 Å
Er ×3 at 0.5799 0.5798 0.5000; neighbours 3 Ga at 2.94–2.96 Å, 2 Ge at 2.96 Å, 6 Mn at 3.17–3.30 Å, 6 Er at 3.63–4.17 Å
Mn ×3 at 0.2390 0.2372 0.0000; neighbours 3 Ga at 2.67–2.73 Å, 1 Ge at 2.72 Å, 2 Mn at 2.88 Å, 6 Er at 3.17–3.30 Å
Ga ×1 at 0.3333 0.6667 0.0000; neighbours 3 Mn at 2.73 Å, 6 Er at 2.96 Å
Ga ×1 at 0.0000 0.0000 0.5000; neighbours 6 Mn at 2.67 Å, 3 Er at 2.94 Å
Ge ×1 at 0.6667 0.3333 0.0000; neighbours 3 Mn at 2.72 Å, 6 Er at 2.96 Å
Volume 176.6 Å³ per formula unit, formation energy -0.555 eV/atom
Same arrangement of atoms: Ho3Mn3Ga2Ge

---

ErIrGa
Space group Pnma (No. 62), 12 atoms in the conventional cell
Cell: a = 6.727 Å, b = 4.273 Å, c = 7.639 Å
Er ×4 at 0.4797 0.7500 0.6886; neighbours 6 Ir at 2.85–3.63 Å, 6 Ga at 3.05–3.17 Å, 6 Er at 3.49–4.27 Å
Ga ×4 at 0.8412 0.7500 0.4311; neighbours 4 Ir at 2.56–2.62 Å, 6 Er at 3.05–3.17 Å
Ir ×4 at 0.7276 0.7500 0.1109; neighbours 4 Ga at 2.56–2.62 Å, 6 Er at 2.85–3.63 Å
Volume 54.9 Å³ per formula unit, formation energy -0.928 eV/atom

---

LiEr2Ga
Space group Fm-3m (No. 225), 16 atoms in the conventional cell
Cell: a = 7.074 Å
Li ×4 at 0.5000 0.5000 0.5000; neighbours 8 Er at 3.06 Å
Er ×8 at 0.2500 0.7500 0.2500; neighbours 4 Ga at 3.06 Å, 4 Li at 3.06 Å, 6 Er at 3.54 Å
Ga ×4 at 0.5000 0.0000 0.5000; neighbours 8 Er at 3.06 Å
Volume 88.5 Å³ per formula unit, formation energy -0.355 eV/atom
Same arrangement of atoms: La2ZnIn, Eu2IrCu, Y2CdTl, Sr2ZnHg

---

Er2MnGa3
Space group Cm (No. 8), 12 atoms in the conventional cell
Cell: a = 10.358 Å, b = 4.327 Å, c = 6.963 Å, β = 131.38 °
Er ×2 at 0.0405 0.5000 0.7906; neighbours 9 Ga at 3.02–3.29 Å, 3 Mn at 3.17–3.20 Å, 6 Er at 3.52–4.33 Å
Er ×2 at 0.9562 0.5000 0.2037; neighbours 9 Ga at 3.02–3.33 Å, 3 Mn at 3.05–3.10 Å, 6 Er at 3.52–4.33 Å
Mn ×2 at 0.1658 0.0000 0.6128; neighbours 4 Ga at 2.54–2.80 Å, 6 Er at 3.05–3.20 Å
Ga ×2 at 0.8407 0.0000 0.3874; neighbours 3 Ga at 2.57–2.90 Å, 1 Mn at 2.61 Å, 6 Er at 3.03–3.28 Å
Ga ×2 at 0.3355 0.5000 0.7986; neighbours 2 Mn at 2.54 Å, 2 Ga at 2.61–2.90 Å, 6 Er at 3.02–3.33 Å
Ga ×2 at 0.6614 0.5000 0.2070; neighbours 3 Ga at 2.57–2.61 Å, 1 Mn at 2.80 Å, 6 Er at 3.02–3.29 Å
Volume 117.1 Å³ per formula unit, formation energy -0.600 eV/atom